# Crystal structures (calculated, machine-learned potential, ±0.05 eV/atom)

### MgY2
Space group R32 (No. 155), 18 atoms in the conventional cell
Cell: a = 6.012 Å, c = 16.988 Å
Y ×9 at 0.0000 0.6736 0.0000; neighbours 8 Y at 3.40–3.51 Å, 4 Mg at 3.45–3.48 Å
Y ×3 at 0.3333 0.6667 0.1667; neighbours 6 Mg at 3.47 Å, 6 Y at 3.48 Å
Mg ×6 at 0.6667 0.3333 0.1666; neighbours 9 Y at 3.45–3.48 Å, 3 Mg at 3.47 Å
Volume 88.6 Å³ per formula unit, formation energy 0.057 eV/atom
Same arrangement of atoms: MgGa2, MgCd2, MgSn2, MgTi2

---

### Pr3In5
Space group Cmcm (No. 63), 32 atoms in the conventional cell
Cell: a = 10.124 Å, b = 8.203 Å, c = 10.383 Å
Pr ×4 at 0.0000 0.6268 0.7500; neighbours 9 In at 3.14–3.53 Å, 8 Pr at 4.09–4.52 Å
Pr ×8 at 0.2949 0.5000 0.0000; neighbours 10 In at 3.25–3.49 Å, 7 Pr at 4.09–4.52 Å
In ×4 at 0.0000 0.0100 0.7500; neighbours 6 In at 3.11–3.45 Å, 5 Pr at 3.14–3.33 Å
In ×8 at 0.0000 0.3057 0.5506; neighbours 4 In at 2.99–3.36 Å, 6 Pr at 3.17–3.43 Å
In ×8 at 0.7881 0.2851 0.7500; neighbours 4 In at 2.99–3.45 Å, 6 Pr at 3.19–3.53 Å
Volume 215.6 Å³ per formula unit, formation energy -0.673 eV/atom

---

### ZnCoMo2O7
Space group P2_1/c (No. 14), 88 atoms in the conventional cell
Cell: a = 6.391 Å, b = 13.920 Å, c = 12.596 Å, β = 104.29 °
Zn ×4 at 0.4065 0.5348 0.7310; neighbours 4 O at 1.88–2.08 Å
Zn ×4 at 0.1032 0.8594 0.4288; neighbours 4 O at 1.96–2.01 Å
Co ×4 at 0.8907 0.6363 0.4047; neighbours 5 O at 1.97–2.15 Å
Co ×4 at 0.5712 0.7650 0.2472; neighbours 5 O at 1.95–2.19 Å
Mo ×4 at 0.6274 0.9009 0.4960; neighbours 5 O at 1.80–2.21 Å
Mo ×4 at 0.1563 0.0377 0.8342; neighbours 6 O at 1.74–2.26 Å
Mo ×4 at 0.9915 0.7520 0.6650; neighbours 5 O at 1.71–2.11 Å
Mo ×4 at 0.5762 0.1618 0.0153; neighbours 5 O at 1.77–2.08 Å
O ×4 at 0.6926 0.0294 0.5387; neighbours 2 Mo at 1.88–2.21 Å, 1 Zn at 2.00 Å
O ×4 at 0.5039 0.7994 0.5457; neighbours 2 Mo at 1.80–2.08 Å
O ×4 at 0.5484 0.8736 0.3481; neighbours 1 Mo at 1.85 Å, 1 Zn at 1.99 Å, 1 Co at 2.00 Å
O ×4 at 0.8474 0.2806 0.5648; neighbours 1 Mo at 1.87 Å, 1 Zn at 1.97 Å, 1 Co at 1.99 Å
O ×4 at 0.4642 0.3760 0.3632; neighbours 2 Mo at 1.94–2.26 Å, 1 Zn at 2.03 Å, 1 Co at 2.05 Å
O ×4 at 0.4360 0.3349 0.6198; neighbours 1 Mo at 1.77 Å, 2 Co at 2.07–2.19 Å
O ×4 at 0.1261 0.4883 0.6710; neighbours 1 Zn at 1.88 Å, 1 Mo at 1.92 Å, 1 Co at 1.97 Å
O ×4 at 0.7171 0.4788 0.7549; neighbours 1 Mo at 1.74 Å, 1 Zn at 2.08 Å
O ×4 at 0.7197 0.4564 0.5423; neighbours 2 Mo at 1.87–1.93 Å
O ×4 at 0.9883 0.8578 0.2691; neighbours 1 Zn at 1.96 Å, 2 Mo at 2.02 Å
O ×4 at 0.8135 0.6831 0.2369; neighbours 1 Mo at 1.85 Å, 2 Co at 1.95–2.15 Å
O ×4 at 0.9150 0.6492 0.0345; neighbours 2 Mo at 1.91–2.11 Å, 1 Zn at 2.01 Å
O ×4 at 0.2646 0.7288 0.1961; neighbours 1 Mo at 1.71 Å, 1 Co at 1.97 Å
O ×4 at 0.8804 0.8518 0.0633; neighbours 2 Mo at 1.95–2.06 Å, 1 Co at 2.02 Å
Volume 135.7 Å³ per formula unit, formation energy -1.683 eV/atom